Polymorphs of UBr4O9 (computed, machine-learned potential, ±2 kcal/mol)

1) P-1, 273.7 Å³ per formula unit, energy above the lowest 3.3 kcal/mol; a = 6.069 Å, b = 6.918 Å, c = 14.524 Å, α = 98.5 °, β = 94.5 °, γ = 113.4 °
   U: 6 O at 1.78–2.55 Å
   Br: 1 to 2 O at 1.65–1.81 Å
   O: 0 to 1 Br at 1.65–1.81 Å, 0 to 1 U at 1.78–2.55 Å, 0 to 1 O at 1.20 Å

2) P-1, 278.3 Å³ per formula unit, energy above the lowest 0.0 kcal/mol; a = 5.688 Å, b = 6.867 Å, c = 14.842 Å, α = 83.2 °, β = 81.8 °, γ = 76.9 °
   U: 6 O at 1.79–2.35 Å
   Br: 1 to 2 O at 1.71–1.80 Å
   O: 0 to 1 Br at 1.71–1.80 Å, 0 to 1 U at 1.79–2.35 Å, 0 to 1 O at 1.21 Å